Crystal structure (calculated, ±1.2 kcal/mol per atom)

Be17Ti2
Space group R-3m (No. 166), 57 atoms in the conventional cell
Cell: a = 7.328 Å, c = 10.726 Å
Ti ×6 at 0.3333 0.6667 0.8304
Be ×6 at 0.3333 0.6667 0.0677
Be ×9 at 0.5000 0.0000 0.0000
Be ×18 at 0.6287 0.9620 0.1667
Be ×18 at 0.1644 0.8356 0.9893
Volume 166.3 Å³ per formula unit, formation energy -84 kcal/mol